## Average voltages against Na, lowest structures at 0 K (calculated, from a machine-learned potential, ±0.14 V)

{"composition without Na": "FeCPO7", "step": "Na2FeCPO7 to Na3FeCPO7", "Na per unit of it": "2 to 3", "voltage against Na metal (V)": "2.70"}
{"composition without Na": "FeO2", "step": "NaFe2O4 to NaFeO2", "Na per unit of it": "0.5 to 1", "voltage against Na metal (V)": "3.26"}